Crystal structures (computed, ±5 kJ/mol per atom)

Dy7Cu3Te12
Space group P1 (No. 1), 22 atoms in the conventional cell
Cell: a = 7.465 Å, b = 7.466 Å, c = 14.090 Å, α = 95.02 °, β = 95.01 °, γ = 119.99 °
Dy ×1 at 0.4175 0.4175 0.2525; neighbours 6 Te at 3.05–3.11 Å, 2 Cu at 3.50 Å, 7 Dy at 4.27–4.34 Å
Dy ×1 at 0.3319 0.6641 0.9976; neighbours 6 Te at 3.02–3.06 Å, 6 Dy at 4.27–4.32 Å
Dy ×1 at 0.0885 0.7578 0.2524; neighbours 6 Te at 3.04–3.09 Å, 2 Cu at 3.46–3.50 Å, 7 Dy at 4.27–4.40 Å
Dy ×1 at 0.2461 0.9083 0.7454; neighbours 6 Te at 3.03–3.09 Å, 1 Cu at 3.38 Å, 7 Dy at 4.22–4.36 Å
Dy ×1 at 0.7484 0.0774 0.2524; neighbours 6 Te at 3.04–3.10 Å, 2 Cu at 3.46–3.50 Å, 7 Dy at 4.27–4.40 Å
Dy ×1 at 0.9191 0.2551 0.7455; neighbours 6 Te at 3.03–3.09 Å, 1 Cu at 3.38 Å, 7 Dy at 4.22–4.36 Å
Dy ×1 at 0.5781 0.5817 0.7450; neighbours 6 Te at 3.01–3.08 Å, 1 Cu at 3.43 Å, 7 Dy at 4.26–4.36 Å
Cu ×1 at 0.8612 0.5265 0.5774; neighbours 4 Te at 2.57–2.73 Å, 2 Cu at 3.24–3.25 Å, 3 Dy at 3.38–3.43 Å
Cu ×1 at 0.8101 0.8116 0.4295; neighbours 4 Te at 2.59–2.64 Å, 1 Cu at 3.24 Å, 3 Dy at 3.46–3.51 Å
Cu ×1 at 0.4744 0.1410 0.4294; neighbours 4 Te at 2.59–2.64 Å, 1 Cu at 3.25 Å, 3 Dy at 3.46–3.50 Å
Te ×1 at 0.1277 0.1353 0.3825; neighbours 2 Cu at 2.59 Å, 3 Dy at 3.05–3.09 Å
Te ×1 at 0.2905 0.2891 0.8744; neighbours 4 Dy at 3.02–3.09 Å
Te ×1 at 0.8017 0.4602 0.3809; neighbours 3 Cu at 2.62–2.73 Å, 3 Dy at 3.07–3.11 Å
Te ×1 at 0.9549 0.6248 0.8753; neighbours 4 Dy at 3.04–3.08 Å
Te ×1 at 0.4535 0.7865 0.3834; neighbours 2 Cu at 2.59 Å, 3 Dy at 3.06–3.10 Å
Te ×1 at 0.6257 0.9593 0.8745; neighbours 4 Dy at 3.03–3.09 Å
Te ×1 at 0.3787 0.0442 0.1245; neighbours 4 Dy at 3.04–3.06 Å
Te ×1 at 0.5345 0.2018 0.6198; neighbours 2 Cu at 2.60–2.64 Å, 3 Dy at 3.03–3.06 Å
Te ×1 at 0.0416 0.3769 0.1262; neighbours 4 Dy at 3.05–3.07 Å
Te ×1 at 0.2106 0.5391 0.6168; neighbours 1 Cu at 2.57 Å, 3 Dy at 3.01–3.04 Å
Te ×1 at 0.7086 0.7061 0.1246; neighbours 4 Dy at 3.04–3.06 Å
Te ×1 at 0.8734 0.8792 0.6198; neighbours 2 Cu at 2.60–2.64 Å, 3 Dy at 3.03–3.06 Å
Volume 669.7 Å³ per formula unit, formation energy -2859 kJ/mol

---

Zr5Al4
Space group P6_3/mcm (No. 193), 18 atoms in the conventional cell
Cell: a = 8.410 Å, c = 5.768 Å
Zr ×6 at 0.2874 0.2874 0.7500; neighbours 7 Al at 2.81–2.97 Å, 10 Zr at 3.34–4.19 Å
Zr ×4 at 0.3333 0.6667 0.5000; neighbours 8 Zr at 2.88–3.34 Å, 6 Al at 3.02 Å
Al ×6 at 0.0000 0.6278 0.2500; neighbours 9 Zr at 2.84–3.02 Å
Al ×2 at 0.0000 0.0000 0.0000; neighbours 6 Zr at 2.81 Å, 2 Al at 2.88 Å
Volume 176.6 Å³ per formula unit, formation energy -389 kJ/mol